Average voltages against K, lowest structures at 0 K (computed, from a machine-learned potential, ±0.14 V)

composition without K: Rb2CuF6, Rb2MnF6, Rb2NbF6, Rb2NiF6, Rb2VF6, RuF6, RuF6
step: Rb2CuF6 to Rb2KCuF6, Rb2MnF6 to Rb2KMnF6, Rb2NbF6 to Rb2KNbF6, Rb2NiF6 to Rb2KNiF6, Rb2VF6 to Rb2KVF6, RuF6 to KRuF6, KRuF6 to K3RuF6
K per unit of it: 0 to 1, 0 to 1, 0 to 1, 0 to 1, 0 to 1, 0 to 1, 1 to 3
voltage against K metal (V): 6.66, 4.08, 1.28, 5.09, 3.73, 7.53, 4.12

* * *

composition without K: Cs2VF6, CuAlF6, CuCrF6, CuGaF6, FeF3, FeF3, FeF3, LiNbF6
step: Cs2VF6 to Cs2KVF6, KCuAlF6 to K2CuAlF6, KCuCrF6 to K2CuCrF6, KCuGaF6 to K2CuGaF6, FeF3 to KFe2F6, KFe2F6 to K3Fe5F15, K3Fe5F15 to KFeF3, LiNbF6 to K2LiNbF6
K per unit of it: 0 to 1, 1 to 2, 1 to 2, 1 to 2, 0 to 0.5, 0.5 to 0.6, 0.6 to 1, 0 to 2
voltage against K metal (V): 3.83, 3.12, 3.24, 3.14, 3.62, 3.30, 3.16, 2.14
± (V): 0.14, 0.14, 0.14, 0.14, 0.13, 0.3, 0.15, 0.12

* * *

Ternary fluorides from RbF and fluorides of the lanthanides (±0.1 eV)

| element | reaction | reaction energy per formula unit formed (eV) |
| --- | --- | --- |
| Sm | 3 SmF3 + RbF ⟶ RbSm3F10 | -0.32 |
| Eu | 3 EuF3 + RbF ⟶ RbEu3F10 | -0.35 |
| Tb | 3 TbF3 + RbF ⟶ RbTb3F10 | -0.51 |
| Er | 3 ErF3 + RbF ⟶ RbEr3F10 | -0.73 |
| Lu | 3 LuF3 + RbF ⟶ RbLu3F10 | -0.79 |

* * *

Ternary fluorides from TiF4 and fluorides of the alkali metals (±0.07 eV)

element: Li, Na, K
reaction: 2 LiF + TiF4 ⟶ Li2TiF6, 2 NaF + TiF4 ⟶ Na2TiF6, 2 KF + TiF4 ⟶ K2TiF6
reaction energy per formula unit formed (eV): -0.71, -1.25, -1.92

* * *

Ternary fluorides from BeF2 and fluorides of the alkali metals (±5 kJ/mol)

element	reaction	reaction energy per formula unit formed (kJ/mol)
Li	2 LiF + BeF2 → Li2BeF4	-17
Na	2 NaF + BeF2 → Na2BeF4	-46
K	2 KF + BeF2 → K2BeF4	-98
Rb	2 RbF + BeF2 → Rb2BeF4	-113
Cs	2 CsF + BeF2 → Cs2BeF4	-121

* * *

Ternary fluorides from IrF3 and fluorides of the alkali metals (±0.07 eV)

element,reaction,energy per formula unit of product (eV)
Na,3 NaF + IrF3 ⟶ Na3IrF6,0.31
K,3 KF + IrF3 ⟶ K3IrF6,-1.03
Rb,3 RbF + IrF3 ⟶ Rb3IrF6,-1.38

* * *

Ternary fluorides from CsF and fluorides of group 13 (±1.7 kcal/mol)

element  reaction                reaction energy per formula unit formed (kcal/mol)
Al       AlF3 + 3 CsF ⟶ Cs3AlF6  −34
Ga       GaF3 + 3 CsF ⟶ Cs3GaF6  −37
In       InF3 + 3 CsF ⟶ Cs3InF6  −28
Tl       TlF3 + 3 CsF ⟶ Cs3TlF6  −24

* * *

Ternary fluorides from RbF and fluorides of group 12 (±4 kJ/mol)

| element | reaction | reaction energy per formula unit formed (kJ/mol) | change in volume (%) |
| --- | --- | --- | --- |
| Zn | ZnF2 + RbF ⟶ RbZnF3 | -50 | -8.9 |
| Cd | CdF2 + RbF ⟶ RbCdF3 | -34 | 2.8 |
| Hg | HgF2 + RbF ⟶ RbHgF3 | -20 | 7.1 |

* * *

Average voltages against Li, lowest structures at 0 K (±0.14 V)

| composition without Li | step | Li per unit of it | voltage against Li metal (V) |
| --- | --- | --- | --- |
| MoF6 | MoF6 to Li2MoF6 | 0 to 2 | 4.41 |
| MoF6 | Li2MoF6 to Li3MoF6 | 2 to 3 | 3.10 |
| Na2TiF6 | Na2TiF6 to Na2LiTiF6 | 0 to 1 | 2.55 |
| Na3Ti2F12 | Na3LiTi2F12 to Na3Li3Ti2F12 | 1 to 3 | 2.84 |

* * *

Ternary fluorides from IrF4 and fluorides of the alkali metals (±0.07 eV)

- K: reaction 2 KF + IrF4 ⟶ K2IrF6, reaction energy per formula unit formed -2.36 eV, change in volume -5.4 %
- Rb: reaction 2 RbF + IrF4 ⟶ Rb2IrF6, reaction energy per formula unit formed -2.70 eV, change in volume -5.3 %
- Cs: reaction 2 CsF + IrF4 ⟶ Cs2IrF6, reaction energy per formula unit formed -2.91 eV, change in volume -3.5 %